# Crystal structure (computed, ±0.03 eV/atom)

Na7Sn3TaSi6O24
Space group P1 (No. 1), 123 atoms in the conventional cell
Cell: a = 8.969 Å, b = 8.972 Å, c = 21.890 Å, α = 89.80 °, β = 89.94 °, γ = 60.02 °
Na: neighbours 6 to 8 O at 2.34–3.02 Å
Ta: neighbours 6 O at 1.90–2.04 Å
Si: neighbours 4 O at 1.58–1.66 Å
Sn: neighbours 6 O at 1.97–2.09 Å
O: neighbours 1 Si at 1.58–1.66 Å, 0 to 1 Sn at 1.97–2.09 Å, 1 to 3 Na at 2.34–3.02 Å, 0 to 1 Ta at 1.90–2.04 Å
Volume 508.6 Å³ per formula unit, formation energy −2.667 eV/atom